Relaxed crystal structures (computed, ±5 kJ/mol per atom)

Nd5AuSi9
Space group Imm2 (No. 44), 60 atoms in the conventional cell
Cell: a = 4.146 Å, b = 4.216 Å, c = 69.269 Å
Nd ×2 at 0.0000 0.0000 0.0509; neighbours 12 Si at 3.06–3.18 Å, 8 Nd at 3.98–4.22 Å
Nd ×2 at 0.5000 0.5000 0.1495; neighbours 12 Si at 3.06–3.18 Å, 8 Nd at 3.98–4.22 Å
Nd ×2 at 0.0000 0.0000 0.2479; neighbours 12 Si at 3.06–3.18 Å, 8 Nd at 4.00–4.22 Å
Nd ×2 at 0.5000 0.5000 0.3506; neighbours 10 Si at 3.10–3.21 Å, 2 Au at 3.18 Å, 8 Nd at 3.97–4.25 Å
Nd ×2 at 0.0000 0.0000 0.4530; neighbours 10 Si at 3.06–3.21 Å, 2 Au at 3.18 Å, 8 Nd at 3.94–4.27 Å
Nd ×2 at 0.0000 0.5000 0.0013; neighbours 12 Si at 3.06–3.18 Å, 8 Nd at 3.94–4.22 Å
Nd ×2 at 0.5000 0.0000 0.1000; neighbours 12 Si at 3.06–3.18 Å, 8 Nd at 3.98–4.22 Å
Nd ×2 at 0.0000 0.5000 0.1986; neighbours 12 Si at 3.06–3.18 Å, 8 Nd at 3.98–4.22 Å
Nd ×2 at 0.5000 0.0000 0.2973; neighbours 8 Si at 3.09–3.21 Å, 4 Au at 3.22 Å, 8 Nd at 4.00–4.25 Å
Nd ×2 at 0.0000 0.5000 0.3994; neighbours 8 Si at 3.12–3.22 Å, 4 Au at 3.23 Å, 8 Nd at 3.97–4.27 Å
Si ×2 at 0.5000 0.5000 0.0339; neighbours 3 Si at 2.31–2.37 Å, 6 Nd at 3.06–3.18 Å
Si ×2 at 0.0000 0.0000 0.1325; neighbours 3 Si at 2.31–2.37 Å, 6 Nd at 3.06–3.18 Å
Si ×2 at 0.5000 0.5000 0.2311; neighbours 3 Si at 2.32–2.37 Å, 6 Nd at 3.06–3.18 Å
Si ×2 at 0.0000 0.0000 0.3326; neighbours 1 Si at 2.33 Å, 2 Au at 2.41 Å, 6 Nd at 3.21 Å
Si ×2 at 0.5000 0.5000 0.4350; neighbours 1 Si at 2.32 Å, 2 Au at 2.41 Å, 6 Nd at 3.21 Å
Si ×2 at 0.0000 0.5000 0.0835; neighbours 3 Si at 2.31–2.36 Å, 6 Nd at 3.09–3.17 Å
Si ×2 at 0.5000 0.0000 0.1821; neighbours 3 Si at 2.31–2.36 Å, 6 Nd at 3.09–3.17 Å
Si ×2 at 0.0000 0.5000 0.2811; neighbours 2 Si at 2.37 Å, 1 Au at 2.40 Å, 6 Nd at 3.12–3.16 Å
Si ×2 at 0.5000 0.0000 0.3834; neighbours 2 Si at 2.39 Å, 1 Au at 2.41 Å, 6 Nd at 3.10–3.16 Å
Si ×2 at 0.0000 0.5000 0.4851; neighbours 3 Si at 2.31–2.37 Å, 6 Nd at 3.06–3.16 Å
Si ×2 at 0.5000 0.5000 0.0673; neighbours 3 Si at 2.31–2.36 Å, 6 Nd at 3.09–3.17 Å
Si ×2 at 0.0000 0.0000 0.1659; neighbours 3 Si at 2.31–2.36 Å, 6 Nd at 3.09–3.17 Å
Si ×2 at 0.5000 0.5000 0.2646; neighbours 3 Si at 2.32–2.37 Å, 6 Nd at 3.09–3.18 Å
Si ×2 at 0.0000 0.0000 0.3663; neighbours 3 Si at 2.33–2.39 Å, 6 Nd at 3.12–3.15 Å
Si ×2 at 0.5000 0.5000 0.4684; neighbours 3 Si at 2.32–2.37 Å, 6 Nd at 3.10–3.14 Å
Si ×2 at 0.5000 0.0000 0.0184; neighbours 3 Si at 2.31–2.37 Å, 6 Nd at 3.06–3.18 Å
Si ×2 at 0.0000 0.5000 0.1169; neighbours 3 Si at 2.31–2.37 Å, 6 Nd at 3.06–3.18 Å
Si ×2 at 0.5000 0.0000 0.2155; neighbours 3 Si at 2.31–2.37 Å, 6 Nd at 3.06–3.18 Å
Au ×2 at 0.0000 0.5000 0.3157; neighbours 3 Si at 2.40–2.41 Å, 6 Nd at 3.18–3.22 Å
Au ×2 at 0.5000 0.0000 0.4182; neighbours 3 Si at 2.41 Å, 6 Nd at 3.18–3.23 Å
Volume 302.7 Å³ per formula unit, formation energy -1076 kJ/mol

---

Ho6ReO12
Space group R-3 (No. 148), 57 atoms in the conventional cell
Cell: a = 9.699 Å, c = 9.222 Å
Ho ×18 at 0.7439 0.9558 0.6461; neighbours 7 O at 2.17–2.59 Å
Re ×3 at 0.6667 0.3333 0.3333; neighbours 6 O at 1.95 Å
O ×18 at 0.4807 0.8545 0.5564; neighbours 1 Re at 1.95 Å, 3 Ho at 2.34–2.59 Å
O ×18 at 0.7765 0.9668 0.4004; neighbours 4 Ho at 2.17–2.28 Å
Volume 250.4 Å³ per formula unit, formation energy -6379 kJ/mol